# Relaxed crystal structures (computed, from a machine-learned potential, ±0.05 eV per atom)

MgIrN2
Space group P2_1 (No. 4), 16 atoms in the conventional cell
Cell: a = 5.587 Å, b = 5.469 Å, c = 6.519 Å, β = 91.81 °
Mg ×2 at 0.0945 0.0072 0.3649
Mg ×2 at 0.4121 0.4962 0.8779
Ir ×2 at 0.0692 0.9646 0.8395
Ir ×2 at 0.4039 0.4827 0.3482
N ×2 at 0.1007 0.6339 0.3915
N ×2 at 0.3921 0.1125 0.8582
N ×2 at 0.0687 0.6271 0.9112
N ×2 at 0.4379 0.1359 0.3899
Volume 49.8 Å³ per formula unit, formation energy 0.98 eV per formula unit

---

ZnMn2O4
Space group I4_1/amd (No. 141), 28 atoms in the conventional cell, origin choice 2
Cell: a = 5.710 Å, c = 9.180 Å
Mn ×8 at 0.0000 0.0000 0.0000
Zn ×4 at 0.0000 0.7500 0.6250
O ×16 at 0.0000 0.0242 0.7560
Volume 74.8 Å³ per formula unit, formation energy -14.20 eV per formula unit
Same arrangement of atoms: HgMn2O4, YV2S4, MgMn2O4, MgMn2S4

---

LiMnPO4
Space group P2_1/c (No. 14), 56 atoms in the conventional cell
Cell: a = 7.765 Å, b = 4.979 Å, c = 16.756 Å, β = 93.40 °
Li ×4 at 0.4991 0.3172 0.0888
Li ×4 at 0.9868 0.0229 0.3104
Mn ×4 at 0.3559 0.4332 0.2792
Mn ×4 at 0.1395 0.7349 0.0106
P ×4 at 0.2277 0.0163 0.1782
P ×4 at 0.2639 0.2087 0.4325
O ×4 at 0.4153 0.1383 0.1853
O ×4 at 0.3313 0.0735 0.5103
O ×4 at 0.3705 0.1147 0.3637
O ×4 at 0.1550 0.0335 0.0926
O ×4 at 0.2331 0.7262 0.2080
O ×4 at 0.2684 0.5172 0.4309
O ×4 at 0.1233 0.1971 0.2321
O ×4 at 0.0754 0.0959 0.4216
Volume 80.8 Å³ per formula unit, formation energy -17.62 eV per formula unit

---

CdHg4Se5
Space group R-3m (No. 166), 30 atoms in the conventional cell
Cell: a = 3.999 Å, c = 48.972 Å
Cd ×3 at 0.3333 0.6667 0.6667
Hg ×6 at 0.6667 0.3333 0.9335
Hg ×6 at 0.3333 0.6667 0.8667
Se ×6 at 0.0000 0.0000 0.6993
Se ×3 at 0.6667 0.3333 0.8333
Se ×6 at 0.3333 0.6667 0.7665
Volume 226.1 Å³ per formula unit, formation energy -2.42 eV per formula unit
Same arrangement of atoms: CoMn4S5, YbSm4S5, CdMn4S5, CeU4N5

---

SrHg2Sn2
Space group C2/m (No. 12), 20 atoms in the conventional cell
Cell: a = 12.543 Å, b = 4.885 Å, c = 9.911 Å, β = 117.87 °
Sr ×4 at 0.1716 0.0000 0.2146
Sn ×4 at 0.6272 0.5000 0.5593
Sn ×4 at 0.9372 0.5000 0.0921
Hg ×4 at 0.1588 0.0000 0.8600
Hg ×4 at 0.8914 0.5000 0.5904
Volume 134.2 Å³ per formula unit, formation energy -2.18 eV per formula unit

---

Mo3WTe2Se2S4
Space group P3m1 (No. 156), 12 atoms in the conventional cell
Cell: a = 3.262 Å, c = 35.166 Å
Te ×1 at 0.6667 0.3333 0.3414
Te ×1 at 0.6667 0.3333 0.2332
Mo ×1 at 0.6667 0.3333 0.0925
Mo ×1 at 0.6667 0.3333 0.4754
Mo ×1 at 0.0000 0.0000 0.2873
W ×1 at 0.0000 0.0000 0.6477
Se ×1 at 0.0000 0.0000 0.0451
Se ×1 at 0.0000 0.0000 0.1401
S ×1 at 0.6667 0.3333 0.6912
S ×1 at 0.0000 0.0000 0.4320
S ×1 at 0.0000 0.0000 0.5188
S ×1 at 0.6667 0.3333 0.6041
Volume 324.1 Å³ per formula unit, formation energy -7.98 eV per formula unit

---

Li2CoOF2
Space group P4/nmm (No. 129), 12 atoms in the conventional cell, origin choice 2
Cell: a = 2.904 Å, c = 12.297 Å
Li ×2 at 0.7500 0.7500 0.7396
Li ×2 at 0.7500 0.7500 0.4217
Co ×2 at 0.2500 0.2500 0.9137
O ×2 at 0.7500 0.7500 0.9094
F ×2 at 0.2500 0.2500 0.7359
F ×2 at 0.2500 0.2500 0.4206
Volume 51.8 Å³ per formula unit, formation energy -15.03 eV per formula unit
Same arrangement of atoms: Li2NiOF2

---

Na3GaTa3Si3P3O24
Space group P1 (No. 1), 111 atoms in the conventional cell
Cell: a = 8.687 Å, b = 8.708 Å, c = 22.005 Å, α = 89.85 °, β = 89.92 °, γ = 60.12 °
Na: neighbours 6 to 8 O at 2.26–2.92 Å
Ta: neighbours 6 O at 1.87–2.09 Å
Ga: neighbours 6 O at 1.84–2.19 Å
Si: neighbours 4 O at 1.55–1.67 Å
P: neighbours 4 O at 1.49–1.56 Å
O: neighbours 0 to 1 P at 1.49–1.56 Å, 0 to 1 Ga at 1.84–2.19 Å, 0 to 3 Na at 2.26–2.92 Å, 0 to 1 Si at 1.55–1.67 Å, 0 to 1 Ta at 1.87–2.09 Å
Volume 481.1 Å³ per formula unit, formation energy -104.65 eV per formula unit